# Relaxed crystal structures (calculated, machine-learned potential, ±5 kJ/mol per atom)

### Li2PdSb
Space group F-43m (No. 216), 16 atoms in the conventional cell
Cell: a = 6.282 Å
Li ×4; neighbours 4 Pd at 2.72 Å, 4 Li at 2.72 Å, 6 Sb at 3.14 Å
Li ×4; neighbours 4 Sb at 2.72 Å, 4 Li at 2.72 Å, 6 Pd at 3.14 Å
Sb ×4; neighbours 10 Li at 2.72–3.14 Å, 4 Pd at 2.72 Å
Pd ×4; neighbours 10 Li at 2.72–3.14 Å, 4 Sb at 2.72 Å
Volume 62.0 Å³ per formula unit, formation energy -268 kJ/mol
Same arrangement of atoms: Ti2NiGa, Mn2NiSi, Nb2VRe, Ti2MnGa

### LiScPd2
Space group Fm-3m (No. 225), 16 atoms in the conventional cell
Cell: a = 6.276 Å
Li ×4; neighbours 8 Pd at 2.72 Å, 6 Sc at 3.14 Å
Sc ×4; neighbours 8 Pd at 2.72 Å, 6 Li at 3.14 Å
Pd ×8; neighbours 4 Sc at 2.72 Å, 4 Li at 2.72 Å, 6 Pd at 3.14 Å
Volume 61.8 Å³ per formula unit, formation energy -274 kJ/mol
Same arrangement of atoms: HfTaOs2, TiCu2Sn, Pd2AgPb, Pd2AgBi

### Li13Pd14Si10
Space group P2_1/c (No. 14), 74 atoms in the conventional cell
Cell: a = 4.466 Å, b = 18.206 Å, c = 13.170 Å, β = 108.92 °
Li ×4; neighbours 6 Pd at 2.49–2.87 Å, 4 Li at 2.59–3.04 Å, 2 Si at 2.66–2.81 Å
Li ×4; neighbours 7 Pd at 2.67–2.97 Å, 4 Li at 2.68–3.09 Å, 1 Si at 2.70 Å
Li ×4; neighbours 4 Li at 2.53–3.09 Å, 6 Pd at 2.54–2.79 Å, 3 Si at 2.71–2.86 Å
Li ×4; neighbours 5 Pd at 2.50–3.01 Å, 3 Si at 2.63–2.76 Å, 4 Li at 2.68–3.04 Å
Li ×4; neighbours 6 Pd at 2.44–3.17 Å, 3 Li at 2.67–2.95 Å, 3 Si at 2.72–2.84 Å
Li ×2; neighbours 4 Li at 2.53–3.01 Å, 2 Si at 2.58 Å, 6 Pd at 2.62–2.78 Å
Li ×4; neighbours 4 Si at 2.63–2.95 Å, 7 Pd at 2.65–2.86 Å, 2 Li at 2.81–3.01 Å
Si ×4; neighbours 4 Pd at 2.44–2.84 Å, 1 Si at 2.44 Å, 4 Li at 2.63–2.84 Å
Si ×4; neighbours 6 Pd at 2.40–2.50 Å, 3 Li at 2.70–2.86 Å
Si ×4; neighbours 5 Pd at 2.38–2.48 Å, 3 Li at 2.58–2.74 Å
Si ×4; neighbours 4 Pd at 2.39–2.57 Å, 1 Si at 2.44 Å, 4 Li at 2.63–2.95 Å
Si ×4; neighbours 6 Pd at 2.34–2.58 Å, 3 Li at 2.66–2.81 Å
Pd ×4; neighbours 4 Si at 2.41–2.58 Å, 5 Li at 2.65–2.90 Å, 4 Pd at 2.85–3.02 Å
Pd ×4; neighbours 4 Si at 2.47–2.84 Å, 6 Li at 2.63–2.86 Å, 4 Pd at 3.02–3.13 Å
Pd ×4; neighbours 3 Si at 2.38–2.41 Å, 7 Li at 2.54–2.95 Å, 4 Pd at 2.87–3.39 Å
Pd ×4; neighbours 3 Si at 2.39–2.44 Å, 7 Li at 2.49–3.17 Å, 3 Pd at 2.84–3.08 Å
Pd ×4; neighbours 4 Si at 2.39–2.46 Å, 5 Li at 2.55–2.78 Å, 2 Pd at 3.13–3.15 Å
Pd ×4; neighbours 4 Si at 2.42–2.57 Å, 4 Li at 2.44–2.81 Å, 3 Pd at 2.81–2.85 Å
Pd ×4; neighbours 3 Si at 2.34–2.43 Å, 6 Li at 2.50–2.97 Å, 4 Pd at 2.91–3.39 Å
Volume 506.5 Å³ per formula unit, formation energy -2115 kJ/mol